Relaxed crystal structures (calculated, ±0.05 eV per atom)

MgP4Br12O4
Space group P1 (No. 1), 21 atoms in the conventional cell
Cell: a = 6.847 Å, b = 9.217 Å, c = 10.297 Å, α = 96.39 °, β = 103.68 °, γ = 91.12 °
Mg ×1 at 0.9453 0.5513 0.9599; neighbours 2 O at 1.97 Å, 2 Br at 2.41–2.48 Å
P ×1 at 0.4038 0.7861 0.6654; neighbours 1 O at 1.47 Å, 1 Br at 2.28 Å
P ×1 at 0.6298 0.2765 0.2834; neighbours 1 O at 1.46 Å, 3 Br at 2.16–2.18 Å
P ×1 at 0.8724 0.7886 0.1917; neighbours 1 O at 1.48 Å, 3 Br at 2.13–2.15 Å
P ×1 at 0.0421 0.2178 0.8524; neighbours 1 O at 1.48 Å, 3 Br at 2.14 Å
Br ×1 at 0.6449 0.3976 0.4775; neighbours 1 P at 2.16 Å
Br ×1 at 0.7916 0.0920 0.7197; neighbours 1 P at 2.15 Å
Br ×1 at 0.2236 0.2959 0.7292; neighbours 1 P at 2.14 Å
Br ×1 at 0.7269 0.9210 0.0408; neighbours 1 P at 2.15 Å
Br ×1 at 0.1697 0.6150 0.5398; neighbours 1 P at 2.28 Å
Br ×1 at 0.9421 0.2764 0.2685; neighbours 1 P at 2.18 Å
Br ×1 at 0.4879 0.4212 0.1403; neighbours 1 P at 2.17 Å
Br ×1 at 0.7061 0.7984 0.3430; neighbours 1 P at 2.13 Å
Br ×1 at 0.1605 0.8953 0.2832; neighbours 1 P at 2.14 Å
Br ×1 at 0.2574 0.6772 0.9590; neighbours 1 Mg at 2.41 Å
Br ×1 at 0.2125 0.0630 0.9662; neighbours 1 P at 2.14 Å
Br ×1 at 0.6512 0.5662 0.7689; neighbours 1 Mg at 2.48 Å
O ×1 at 0.5315 0.1309 0.2640; neighbours 1 P at 1.46 Å
O ×1 at 0.8861 0.6373 0.1298; neighbours 1 P at 1.48 Å, 1 Mg at 1.97 Å
O ×1 at 0.5065 0.8480 0.5719; neighbours 1 P at 1.47 Å
O ×1 at 0.9790 0.3380 0.9391; neighbours 1 P at 1.48 Å, 1 Mg at 1.98 Å
Volume 626.8 Å³ per formula unit, formation energy -20.90 eV per formula unit

MgH20N4Br4O4
Space group P1 (No. 1), 33 atoms in the conventional cell
Cell: a = 7.231 Å, b = 7.841 Å, c = 8.067 Å, α = 87.84 °, β = 66.89 °, γ = 83.87 °
Mg ×1 at 0.9245 0.8454 0.0505; neighbours 1 O at 1.99 Å, 3 Br at 2.45–2.50 Å
H ×1 at 0.2644 0.9088 0.4462; neighbours 1 N at 1.02 Å
H ×1 at 0.7321 0.6594 0.9227; neighbours 1 O at 1.00 Å
H ×1 at 0.6964 0.1068 0.6179; neighbours 1 N at 1.03 Å
H ×1 at 0.3124 0.3991 0.0881; neighbours 1 N at 1.04 Å
H ×1 at 0.2062 0.0911 0.5585; neighbours 1 N at 1.02 Å
H ×1 at 0.6574 0.3925 0.0348; neighbours 1 N at 1.02 Å
H ×1 at 0.7411 0.9215 0.5066; neighbours 1 N at 1.02 Å
H ×1 at 0.3259 0.6027 0.0102; neighbours 1 N at 1.03 Å
H ×1 at 0.2146 0.0883 0.3538; neighbours 1 N at 1.02 Å
H ×1 at 0.6188 0.4309 0.8491; neighbours 1 N at 1.03 Å
H ×1 at 0.9348 0.9981 0.5452; neighbours 1 N at 1.09 Å
H ×1 at 0.3644 0.5587 0.1986; neighbours 1 N at 1.04 Å
H ×1 at 0.2514 0.1271 0.0307; neighbours 1 O at 0.97 Å
H ×1 at 0.6938 0.4007 0.5323; neighbours 1 O at 0.97 Å
H ×1 at 0.7341 0.9186 0.7142; neighbours 1 N at 1.02 Å
H ×1 at 0.3093 0.5824 0.4873; neighbours 1 O at 0.98 Å
H ×1 at 0.0588 0.2418 0.1321; neighbours 1 O at 0.97 Å
H ×1 at 0.4732 0.3613 0.6455; neighbours 1 O at 0.98 Å
H ×1 at 0.9525 0.6648 0.7957; neighbours 1 O at 0.98 Å
H ×1 at 0.5217 0.6410 0.3759; neighbours 1 O at 0.97 Å
Br ×1 at 0.1351 0.4085 0.7164
Br ×1 at 0.7197 0.1130 0.1841; neighbours 1 Mg at 2.45 Å
Br ×1 at 0.8836 0.6312 0.2976; neighbours 1 Mg at 2.50 Å
Br ×1 at 0.2893 0.8667 0.8655; neighbours 1 Mg at 2.49 Å
N ×1 at 0.3851 0.5099 0.0736; neighbours 3 H at 1.03–1.04 Å, 1 N at 1.44 Å
N ×1 at 0.7732 0.9863 0.5973; neighbours 4 H at 1.02–1.09 Å
N ×1 at 0.5994 0.4836 0.9699; neighbours 2 H at 1.02 Å, 1 N at 1.44 Å
N ×1 at 0.1747 0.0215 0.4709; neighbours 3 H at 1.02 Å
O ×1 at 0.1969 0.2167 0.1214; neighbours 2 H at 0.97 Å
O ×1 at 0.6121 0.3400 0.6376; neighbours 2 H at 0.97 Å
O ×1 at 0.8377 0.7419 0.8752; neighbours 2 H at 0.98–1.00 Å, 1 Mg at 1.99 Å
O ×1 at 0.3853 0.6470 0.3806; neighbours 2 H at 0.97 Å
Volume 418.3 Å³ per formula unit, formation energy -25.42 eV per formula unit

Zn2CdB2O6
Space group P1 (No. 1), 22 atoms in the conventional cell
Cell: a = 6.105 Å, b = 6.180 Å, c = 6.587 Å, α = 80.30 °, β = 82.06 °, γ = 84.68 °
Zn ×1 at 0.0517 0.3316 0.7313; neighbours 4 O at 1.96–2.03 Å
Zn ×1 at 0.2068 0.8389 0.5442; neighbours 4 O at 1.95–2.02 Å
Zn ×1 at 0.8514 0.5396 0.2390; neighbours 4 O at 1.92–2.05 Å
Zn ×1 at 0.5460 0.2312 0.8298; neighbours 4 O at 1.94–1.97 Å
Cd ×1 at 0.3721 0.7453 0.0329; neighbours 5 O at 2.14–2.53 Å
Cd ×1 at 0.6701 0.0453 0.3208; neighbours 5 O at 2.16–2.45 Å
B ×1 at 0.4053 0.4198 0.4296; neighbours 3 O at 1.37 Å
B ×1 at 0.9066 0.9071 0.9074; neighbours 3 O at 1.36–1.39 Å
B ×1 at 0.1661 0.1671 0.1631; neighbours 3 O at 1.36–1.39 Å
B ×1 at 0.6702 0.6501 0.6480; neighbours 3 O at 1.37–1.39 Å
O ×1 at 0.5247 0.4897 0.2403; neighbours 1 B at 1.38 Å, 1 Zn at 2.05 Å, 1 Cd at 2.14 Å
O ×1 at 0.4849 0.2326 0.5476; neighbours 1 B at 1.37 Å, 1 Zn at 1.94 Å, 1 Cd at 2.17 Å
O ×1 at 0.2080 0.5250 0.4999; neighbours 1 B at 1.38 Å, 2 Zn at 1.96–2.01 Å
O ×1 at 0.0049 0.0137 0.7207; neighbours 1 B at 1.38 Å, 2 Zn at 1.95–2.03 Å
O ×1 at 0.0138 0.7317 0.0168; neighbours 1 B at 1.36 Å, 1 Zn at 1.94 Å, 1 Cd at 2.22 Å
O ×1 at 0.6970 0.9822 0.9883; neighbours 1 B at 1.39 Å, 1 Zn at 1.94 Å, 2 Cd at 2.27–2.53 Å
O ×1 at 0.2931 0.9921 0.2609; neighbours 1 B at 1.39 Å, 1 Zn at 1.97 Å, 2 Cd at 2.29–2.45 Å
O ×1 at 0.9681 0.2384 0.2613; neighbours 1 B at 1.36 Å, 1 Zn at 1.92 Å, 1 Cd at 2.22 Å
O ×1 at 0.2404 0.2613 0.9630; neighbours 1 B at 1.38 Å, 2 Zn at 1.96–2.00 Å
O ×1 at 0.4694 0.7561 0.7047; neighbours 1 B at 1.37 Å, 1 Zn at 2.02 Å, 1 Cd at 2.15 Å
O ×1 at 0.7893 0.7216 0.4605; neighbours 1 B at 1.37 Å, 1 Zn at 1.96 Å, 1 Cd at 2.16 Å
O ×1 at 0.7501 0.4697 0.7798; neighbours 1 B at 1.39 Å, 2 Zn at 1.96 Å
Volume 121.0 Å³ per formula unit, formation energy -23.72 eV per formula unit

K5TaTl2As4
Space group Pnma (No. 62), 48 atoms in the conventional cell
Cell: a = 18.599 Å, b = 10.573 Å, c = 7.498 Å
K ×4 at 0.0189 0.2500 0.3990; neighbours 3 Tl at 3.38–4.18 Å, 5 As at 3.61–3.72 Å, 1 Ta at 3.66 Å, 6 K at 3.75–4.93 Å
K ×8 at 0.0774 0.0258 0.8062; neighbours 5 As at 3.37–3.88 Å, 3 Tl at 3.50–4.21 Å, 6 K at 3.67–4.74 Å, 1 Ta at 4.40 Å
K ×8 at 0.2524 0.0501 0.5298; neighbours 6 As at 3.22–3.93 Å, 3 Tl at 3.55–4.22 Å, 2 Ta at 3.66–3.94 Å, 6 K at 3.67–4.93 Å
Ta ×4 at 0.3361 0.2500 0.9222; neighbours 4 As at 2.46–2.52 Å, 2 Tl at 3.34–3.54 Å, 7 K at 3.66–4.40 Å
Tl ×4 at 0.1806 0.2500 0.1937; neighbours 2 As at 2.74–2.89 Å, 7 K at 3.38–4.21 Å, 1 Ta at 3.54 Å
Tl ×4 at 0.4478 0.2500 0.5727; neighbours 3 As at 2.81–3.20 Å, 1 Ta at 3.34 Å, 8 K at 3.50–4.22 Å
As ×4 at 0.3344 0.2500 0.2509; neighbours 1 Ta at 2.46 Å, 2 Tl at 2.89–3.20 Å, 7 K at 3.34–3.93 Å
As ×4 at 0.2056 0.2500 0.8331; neighbours 1 Ta at 2.52 Å, 1 Tl at 2.74 Å, 6 K at 3.22–3.59 Å
As ×8 at 0.3996 0.0595 0.8059; neighbours 1 Ta at 2.49 Å, 1 Tl at 2.81 Å, 7 K at 3.43–3.88 Å
Volume 368.6 Å³ per formula unit, formation energy -6.10 eV per formula unit